## Crystal structures (computed, ±5 kJ/mol per atom)

Ba2MgNdRuO6
Space group Immm (No. 71), 22 atoms in the conventional cell
Cell: a = 5.935 Å, b = 6.075 Å, c = 9.219 Å
Ba ×4 at 0.5000 0.0000 0.6895
Nd ×2 at 0.5000 0.5000 0.5000
Mg ×2 at 0.5000 0.0000 0.0000
Ru ×2 at 0.5000 0.5000 0.0000
O ×4 at 0.0000 0.0000 0.7328
O ×8 at 0.2240 0.7468 0.5000
Volume 166.2 Å³ per formula unit, formation energy -2529 kJ/mol

Ba2MgNdRuO6
Space group P1 (No. 1), 11 atoms in the conventional cell
Cell: a = 5.811 Å, b = 5.822 Å, c = 6.454 Å, α = 63.82 °, β = 63.41 °, γ = 60.53 °
Ba ×1 at 0.9150 0.3564 0.3695
Ba ×1 at 0.1575 0.6027 0.6411
Nd ×1 at 0.7064 0.1518 0.9942
Mg ×1 at 0.3602 0.7994 0.0350
Ru ×1 at 0.5338 0.9763 0.5123
O ×1 at 0.4887 0.3940 0.2753
O ×1 at 0.3992 0.9345 0.2779
O ×1 at 0.9443 0.8459 0.2775
O ×1 at 0.1510 0.0855 0.7475
O ×1 at 0.6477 0.0126 0.7455
O ×1 at 0.5711 0.5908 0.7491
Volume 163.0 Å³ per formula unit, formation energy -2802 kJ/mol

Ba2MgNdSbO6
Space group P1 (No. 1), 11 atoms in the conventional cell
Cell: a = 6.001 Å, b = 6.002 Å, c = 7.024 Å, α = 65.90 °, β = 65.07 °, γ = 61.11 °
Ba ×1 at 0.7744 0.8423 0.6077
Ba ×1 at 0.1665 0.2742 0.2319
Nd ×1 at 0.9612 0.0055 0.9877
Mg ×1 at 0.5194 0.5951 0.1346
Sb ×1 at 0.4512 0.4788 0.6559
O ×1 at 0.8249 0.2518 0.6396
O ×1 at 0.6334 0.2125 0.2503
O ×1 at 0.2989 0.2144 0.8222
O ×1 at 0.1539 0.7948 0.2612
O ×1 at 0.8110 0.7104 0.0260
O ×1 at 0.4052 0.6202 0.8829
Volume 194.1 Å³ per formula unit, formation energy -2964 kJ/mol

Ba2MgNdSbO6
Space group P1 (No. 1), 11 atoms in the conventional cell
Cell: a = 6.281 Å, b = 6.328 Å, c = 6.528 Å, α = 66.71 °, β = 71.33 °, γ = 60.92 °
Ba ×1 at 0.3244 0.2385 0.2403
Ba ×1 at 0.6897 0.6626 0.9985
Nd ×1 at 0.0190 0.0330 0.9076
Mg ×1 at 0.9733 0.8744 0.3750
Sb ×1 at 0.4393 0.4678 0.5919
O ×1 at 0.2549 0.7087 0.1575
O ×1 at 0.7475 0.8713 0.2280
O ×1 at 0.1091 0.7502 0.6637
O ×1 at 0.6091 0.3529 0.8422
O ×1 at 0.9557 0.2116 0.1781
O ×1 at 0.3153 0.2041 0.6923
Volume 205.6 Å³ per formula unit, formation energy -2839 kJ/mol

BaMg14Ni
Space group Amm2 (No. 38), 32 atoms in the conventional cell
Cell: a = 10.420 Å, b = 6.159 Å, c = 11.861 Å
Ba ×2 at 0.5000 0.0000 0.6970
Mg ×2 at 0.0000 0.5000 0.6749
Mg ×2 at 0.0000 0.0000 0.6654
Mg ×4 at 0.5000 0.7405 0.4492
Mg ×4 at 0.0000 0.7561 0.4209
Mg ×8 at 0.2443 0.7451 0.5742
Mg ×4 at 0.2954 0.0000 0.3075
Mg ×4 at 0.2266 0.5000 0.3361
Ni ×2 at 0.5000 0.5000 0.6372
Volume 380.6 Å³ per formula unit, formation energy 127 kJ/mol

Ba2MgNi2O6
Space group C2/m (No. 12), 22 atoms in the conventional cell
Cell: a = 10.951 Å, b = 5.459 Å, c = 5.168 Å, β = 108.29 °
Ba ×4 at 0.7066 0.0000 0.1876
Mg ×2 at 0.0000 0.5000 0.5000
Ni ×2 at 0.0000 0.0000 0.0000
Ni ×2 at 0.0000 0.0000 0.5000
O ×8 at 0.5652 0.7378 0.7678
O ×4 at 0.6547 0.5000 0.2944
Volume 146.7 Å³ per formula unit, formation energy -2162 kJ/mol

BaMg14NiO16
Space group Pmm2 (No. 25), 32 atoms in the conventional cell
Cell: a = 4.140 Å, b = 8.193 Å, c = 10.041 Å
Ba ×1 at 0.5000 0.5000 0.5506
Mg ×1 at 0.5000 0.0000 0.0121
Mg ×1 at 0.5000 0.0000 0.5252
Mg ×1 at 0.0000 0.5000 0.2342
Mg ×1 at 0.0000 0.5000 0.8192
Mg ×1 at 0.0000 0.0000 0.2056
Mg ×1 at 0.0000 0.0000 0.7421
Mg ×2 at 0.0000 0.7518 0.0122
Mg ×2 at 0.0000 0.7683 0.4363
Mg ×2 at 0.5000 0.7523 0.2377
Mg ×2 at 0.5000 0.7544 0.8061
Ni ×1 at 0.5000 0.5000 0.0181
O ×2 at 0.5000 0.7548 0.0061
O ×2 at 0.5000 0.7791 0.4453
O ×2 at 0.0000 0.7580 0.2303
O ×2 at 0.0000 0.7437 0.7865
O ×1 at 0.0000 0.5000 0.0172
O ×1 at 0.0000 0.5000 0.4344
O ×1 at 0.0000 0.0000 0.0024
O ×1 at 0.0000 0.0000 0.5290
O ×1 at 0.5000 0.5000 0.2177
O ×1 at 0.5000 0.5000 0.8076
O ×1 at 0.5000 0.0000 0.2107
O ×1 at 0.5000 0.0000 0.7532
Volume 340.6 Å³ per formula unit, formation energy -8755 kJ/mol

BaMgNiO3
Space group Imm2 (No. 44), 12 atoms in the conventional cell
Cell: a = 3.609 Å, b = 4.114 Å, c = 10.472 Å
Ba ×2 at 0.5000 0.0000 0.3262
Mg ×2 at 0.5000 0.0000 0.0227
Ni ×2 at 0.0000 0.5000 0.1401
O ×2 at 0.0000 0.0000 0.1138
O ×2 at 0.5000 0.5000 0.0504
O ×2 at 0.5000 0.0000 0.8331
Volume 77.7 Å³ per formula unit, formation energy -1363 kJ/mol

---

## Crystal structures (±0.7 kcal/mol per atom)

BaMgNi4O8
Space group Cm (No. 8), 28 atoms in the conventional cell
Cell: a = 10.096 Å, b = 5.895 Å, c = 6.438 Å, β = 121.13 °
Ba ×2 at 0.4950 0.0000 0.5037
Mg ×2 at 0.1341 0.0000 0.4498
Ni ×2 at 0.9992 0.0000 0.9905
Ni ×4 at 0.7512 0.2447 0.9984
Ni ×2 at 0.5043 0.0000 0.0061
O ×4 at 0.4790 0.2767 0.1855
O ×4 at 0.5322 0.2694 0.8290
O ×2 at 0.7847 0.0000 0.7982
O ×2 at 0.7359 0.0000 0.1653
O ×2 at 0.2641 0.0000 0.8160
O ×2 at 0.2127 0.0000 0.2145
Volume 164.0 Å³ per formula unit, formation energy -481 kcal/mol

BaMg14NiO16
Space group Amm2 (No. 38), 64 atoms in the conventional cell
Cell: a = 4.220 Å, b = 12.415 Å, c = 12.386 Å
Ba ×2 at 0.5000 0.5000 0.9802
Mg ×4 at 0.5000 0.2563 0.2460
Mg ×4 at 0.0000 0.3817 0.3794
Mg ×4 at 0.0000 0.1275 0.1203
Mg ×4 at 0.0000 0.6262 0.1365
Mg ×4 at 0.0000 0.3534 0.8611
Mg ×2 at 0.5000 0.5000 0.2549
Mg ×4 at 0.5000 0.2415 0.9981
Mg ×2 at 0.5000 0.5000 0.7352
Ni ×2 at 0.5000 0.5000 0.4992
O ×4 at 0.5000 0.6199 0.3789
O ×4 at 0.5000 0.3644 0.1360
O ×4 at 0.5000 0.3780 0.6219
O ×4 at 0.5000 0.6506 0.8585
O ×2 at 0.0000 0.5000 0.2641
O ×4 at 0.0000 0.2463 0.9956
O ×2 at 0.0000 0.5000 0.7606
O ×2 at 0.0000 0.5000 0.5062
O ×4 at 0.0000 0.2524 0.2440
O ×2 at 0.0000 0.5000 0.0448
Volume 324.5 Å³ per formula unit, formation energy -2081 kcal/mol

Ba2MgNi2O6
Space group P3m1 (No. 156), 11 atoms in the conventional cell
Cell: a = 5.601 Å, c = 5.462 Å
Ba ×1 at 0.6667 0.3333 0.8444
Ba ×1 at 0.3333 0.6667 0.3154
Mg ×1 at 0.6667 0.3333 0.3512
Ni ×1 at 0.0000 0.0000 0.4700
Ni ×1 at 0.0000 0.0000 0.9614
O ×3 at 0.8453 0.1547 0.2296
O ×3 at 0.7019 0.8509 0.6839
Volume 148.4 Å³ per formula unit, formation energy -470 kcal/mol

Ba2MgNi2O6
Space group P1 (No. 1), 11 atoms in the conventional cell
Cell: a = 5.278 Å, b = 5.666 Å, c = 5.676 Å, α = 118.21 °, β = 91.30 °, γ = 103.83 °
Ba ×1 at 0.1685 0.7932 0.3928
Ba ×1 at 0.7938 0.3141 0.6503
Mg ×1 at 0.5705 0.4960 0.2405
Ni ×1 at 0.5301 0.9709 0.9843
Ni ×1 at 0.0402 0.0262 0.0036
O ×1 at 0.7615 0.8120 0.6723
O ×1 at 0.3735 0.1798 0.8682
O ×1 at 0.1949 0.7348 0.8872
O ×1 at 0.8383 0.2871 0.1358
O ×1 at 0.2973 0.2378 0.3284
O ×1 at 0.6813 0.8148 0.1700
Volume 143.4 Å³ per formula unit, formation energy -509 kcal/mol

BaMg6NiO8
Space group Pm (No. 6), 16 atoms in the conventional cell
Cell: a = 4.126 Å, b = 4.126 Å, c = 10.947 Å, β = 90.19 °
Ba ×1 at 0.5034 0.0000 0.0406
Mg ×1 at 0.9991 0.5000 0.5251
Mg ×1 at 0.4992 0.0000 0.5250
Mg ×1 at 0.5009 0.5000 0.7277
Mg ×1 at 0.4974 0.5000 0.3294
Mg ×1 at 0.0009 0.0000 0.7277
Mg ×1 at 0.9977 0.0000 0.3294
Ni ×1 at 0.0023 0.5000 0.8996
O ×1 at 0.0007 0.5000 0.7154
O ×1 at 0.9972 0.5000 0.3093
O ×1 at 0.5007 0.0000 0.7044
O ×1 at 0.4974 0.0000 0.3082
O ×1 at 0.5025 0.5000 0.9165
O ×1 at 0.4990 0.5000 0.5126
O ×1 at 0.0026 0.0000 0.9165
O ×1 at 0.9991 0.0000 0.5126
Volume 186.4 Å³ per formula unit, formation energy -999 kcal/mol

BaMgNi4O8
Space group P-1 (No. 2), 14 atoms in the conventional cell
Cell: a = 5.757 Å, b = 5.797 Å, c = 6.168 Å, α = 64.85 °, β = 64.56 °, γ = 63.37 °
Ba ×1 at 0.5000 0.5000 0.5000
Mg ×1 at 0.0000 0.0000 0.5000
Ni ×1 at 0.0000 0.0000 0.0000
Ni ×1 at 0.0000 0.5000 0.0000
Ni ×1 at 0.5000 0.5000 0.0000
Ni ×1 at 0.5000 0.0000 0.0000
O ×2 at 0.2174 0.7923 0.2155
O ×2 at 0.2445 0.1873 0.8171
O ×2 at 0.1921 0.7524 0.8140
O ×2 at 0.2615 0.2641 0.1839
Volume 159.1 Å³ per formula unit, formation energy -476 kcal/mol